# Ca4Mn2Al2O11 polymorphs (computed, ±3 kcal/mol)

1) P4/mmm, 203.1 Å³ per formula unit, energy above the lowest 26.4 kcal/mol; a = 5.220 Å, c = 7.453 Å
   Ca: 10 to 12 O at 2.52–2.73 Å
   Mn: 6 O at 1.79–1.94 Å
   Al: 5 O at 1.71–1.83 Å
   O: 0 to 2 Al at 1.71–1.83 Å, 4 Ca at 2.52–2.73 Å, 0 to 2 Mn at 1.79–1.94 Å

2) Fmmm, 205.4 Å³ per formula unit, energy above the lowest 0.0 kcal/mol; a = 7.421 Å, b = 7.593 Å, c = 29.156 Å
   Ca: 9 to 12 O at 2.24–3.15 Å
   Mn: 6 O at 1.76–2.13 Å
   Al: 4 to 6 O at 1.74–1.95 Å
   O: 0 to 2 Al at 1.74–1.95 Å, 0 to 2 Mn at 1.76–2.13 Å, 2 to 4 Ca at 2.24–3.15 Å

---

# Ca4Mn3AlO11 polymorphs (±12 kJ/mol)

A) P4/mmm, 208.7 Å³ per formula unit, relative energy 205.8 kJ/mol; a = 7.518 Å, c = 3.693 Å
   Ca: 11 O at 2.49–2.73 Å
   Mn: 6 O at 1.85–1.96 Å
   Al: 4 O at 1.80 Å
   O: 1 to 2 Mn at 1.85–1.96 Å, 4 Ca at 2.49–2.73 Å, 0 to 1 Al at 1.80 Å
B) P1, 208.0 Å³ per formula unit, relative energy 0.0 kJ/mol; a = 10.567 Å, b = 10.576 Å, c = 14.890 Å, α = 89.8 °, β = 89.9 °, γ = 89.8 °
   Ca: 7 to 12 O at 2.23–3.15 Å
   Mn: 5 to 6 O at 1.81–2.40 Å
   Al: 4 to 6 O at 1.72–1.99 Å
   O: 0 to 2 Mn at 1.81–2.40 Å, 2 to 4 Ca at 2.23–3.15 Å, 0 to 2 Al at 1.72–1.99 Å

---

# Ca4Mn3CrO10 polymorphs (±7 meV/atom)

1) P1, 215.1 Å³ per formula unit, energy above the lowest 1 meV/atom; a = 7.490 Å, b = 7.519 Å, c = 7.645 Å, α = 89.9 °, β = 87.4 °, γ = 89.6 °
   Ca: 8 to 10 O at 2.26–3.14 Å
   Mn: 5 to 6 O at 1.85–2.09 Å
   Cr: 4 to 5 O at 1.79–1.99 Å
   O: 0 to 2 Cr at 1.79–1.99 Å, 0 to 2 Mn at 1.85–2.09 Å, 2 to 4 Ca at 2.26–3.14 Å

2) P1, 219.6 Å³ per formula unit, energy above the lowest 0 meV/atom; a = 5.469 Å, b = 10.704 Å, c = 15.011 Å, α = 90.8 °, β = 90.9 °, γ = 90.4 °
   Ca: 7 to 10 O at 2.22–3.15 Å
   Mn: 3 to 6 O at 1.84–2.29 Å
   Cr: 4 to 6 O at 1.71–2.04 Å
   O: 0 to 2 Mn at 1.84–2.29 Å, 2 to 4 Ca at 2.22–3.15 Å, 0 to 2 Cr at 1.71–2.04 Å